Relaxed crystal structures (computed, ±0.7 kcal/mol per atom)

### P2N3SCl5O
Space group P2_12_12_1 (No. 19), 48 atoms in the conventional cell
Cell: a = 7.376 Å, b = 8.306 Å, c = 16.121 Å
P ×4 at 0.3168 0.7881 0.1189; neighbours 2 N at 1.57–1.60 Å, 2 Cl at 1.97 Å
P ×4 at 0.9251 0.4529 0.2827; neighbours 2 N at 1.58–1.60 Å, 2 Cl at 1.97 Å
S ×4 at 0.1744 0.8815 0.6241; neighbours 1 O at 1.42 Å, 2 N at 1.55 Å, 1 Cl at 2.05 Å
N ×4 at 0.3119 0.8874 0.6964; neighbours 1 S at 1.55 Å, 1 P at 1.60 Å
N ×4 at 0.1443 0.7920 0.1762; neighbours 2 P at 1.57 Å
N ×4 at 0.4198 0.9559 0.1045; neighbours 1 S at 1.55 Å, 1 P at 1.60 Å
Cl ×4 at 0.7504 0.8081 0.9896; neighbours 1 P at 1.98 Å
Cl ×4 at 0.1746 0.1684 0.0208; neighbours 1 S at 2.05 Å
Cl ×4 at 0.9998 0.3635 0.6612; neighbours 1 P at 1.97 Å
Cl ×4 at 0.1823 0.4850 0.3132; neighbours 1 P at 1.98 Å
Cl ×4 at 0.9260 0.4345 0.1606; neighbours 1 P at 1.97 Å
O ×4 at 0.5492 0.7473 0.3685; neighbours 1 S at 1.42 Å
Volume 246.9 Å³ per formula unit, formation energy -138 kcal/mol

### PNS2Cl6O4
Space group Pnma (No. 62), 56 atoms in the conventional cell
Cell: a = 10.339 Å, b = 10.624 Å, c = 10.084 Å
P ×4 at 0.9470 0.7500 0.1409; neighbours 4 Cl at 1.93 Å
S ×8 at 0.5993 0.3803 0.2041; neighbours 2 O at 1.43 Å, 1 N at 1.58 Å, 1 Cl at 2.05 Å
N ×4 at 0.9076 0.7500 0.7792; neighbours 2 S at 1.58 Å
Cl ×4 at 0.9803 0.7500 0.3308; neighbours 1 P at 1.95 Å
Cl ×8 at 0.1543 0.3974 0.9029; neighbours 1 P at 1.93 Å
Cl ×4 at 0.1090 0.7500 0.0456; neighbours 1 P at 1.93 Å
Cl ×8 at 0.9165 0.4073 0.3699; neighbours 1 S at 2.05 Å
O ×8 at 0.8189 0.8833 0.5900; neighbours 1 S at 1.43 Å
O ×8 at 0.1134 0.0230 0.1988; neighbours 1 S at 1.43 Å
Volume 276.9 Å³ per formula unit, formation energy -252 kcal/mol

### PdN4Cl2O
Space group P2_1 (No. 4), 16 atoms in the conventional cell
Cell: a = 4.132 Å, b = 7.557 Å, c = 8.570 Å, β = 94.41 °
Pd ×2 at 0.9339 0.5364 0.1925; neighbours 5 N at 1.94–2.30 Å
N ×2 at 0.1917 0.4960 0.4033; neighbours 1 Cl at 1.64 Å, 1 Pd at 2.05 Å
N ×2 at 0.4191 0.5551 0.0795; neighbours 1 Cl at 1.54 Å, 2 Pd at 2.27–2.30 Å
N ×2 at 0.9298 0.2580 0.1185; neighbours 1 Cl at 1.50 Å, 1 Pd at 2.20 Å
N ×2 at 0.9013 0.7885 0.2329; neighbours 1 O at 1.16 Å, 1 Pd at 1.94 Å
Cl ×2 at 0.6081 0.8089 0.5715; neighbours 1 N at 1.64 Å
Cl ×2 at 0.6078 0.1834 0.0601; neighbours 2 N at 1.50–1.54 Å
O ×2 at 0.1262 0.8735 0.2711; neighbours 1 N at 1.16 Å
Volume 133.4 Å³ per formula unit, formation energy 236 kcal/mol

### Rb2PdN2Cl2O4
Space group Cmce (No. 64), 44 atoms in the conventional cell
Cell: a = 15.043 Å, b = 7.534 Å, c = 7.639 Å
Rb ×8 at 0.3629 0.0000 0.0000; neighbours 6 O at 3.01–3.25 Å, 4 Cl at 3.40 Å
Pd ×4 at 0.5000 0.5000 0.0000; neighbours 2 N at 2.02 Å, 2 Cl at 2.30 Å
N ×8 at 0.1341 0.5000 0.5000; neighbours 2 O at 1.24 Å, 1 Pd at 2.02 Å
Cl ×8 at 0.0000 0.2148 0.2146; neighbours 1 Pd at 2.30 Å, 4 Rb at 3.40 Å
O ×16 at 0.3243 0.6047 0.9055; neighbours 1 N at 1.24 Å, 3 Rb at 3.01–3.25 Å
Volume 216.4 Å³ per formula unit, formation energy -253 kcal/mol

### PdRhN5Cl5O
Space group P2_1/c (No. 14), 52 atoms in the conventional cell
Cell: a = 5.870 Å, b = 15.061 Å, c = 11.578 Å, β = 102.75 °
Pd ×2 at 0.0000 0.5000 0.5000; neighbours 4 Cl at 2.28–2.31 Å
Pd ×2 at 0.0000 0.0000 0.5000; neighbours 2 N at 2.03 Å, 4 Cl at 2.31 Å
Rh ×4 at 0.4323 0.8583 0.3371; neighbours 5 N at 1.82–2.27 Å, 1 O at 2.40 Å, 3 Cl at 2.47–3.00 Å
N ×4 at 0.3285 0.7492 0.4412; neighbours 1 Cl at 1.52 Å, 1 Rh at 2.20 Å
N ×4 at 0.3110 0.7718 0.2136; neighbours 1 O at 1.33 Å, 1 Rh at 1.95 Å
N ×4 at 0.6739 0.7988 0.2817; neighbours 1 O at 1.34 Å, 1 Rh at 1.91 Å
N ×4 at 0.1381 0.8972 0.4251; neighbours 1 Cl at 1.57 Å, 1 Pd at 2.03 Å, 1 Rh at 2.27 Å
N ×4 at 0.3619 0.9546 0.2401; neighbours 1 Cl at 1.69 Å, 1 Rh at 1.82 Å
Cl ×4 at 0.1744 0.3645 0.5009; neighbours 1 Pd at 2.28 Å
Cl ×4 at 0.8609 0.1975 0.5186; neighbours 2 N at 1.52–1.57 Å, 1 Rh at 2.78 Å
Cl ×4 at 0.3140 0.0868 0.4769; neighbours 1 Pd at 2.32 Å, 1 Rh at 2.47 Å
Cl ×4 at 0.1785 0.9509 0.6871; neighbours 1 Pd at 2.31 Å
Cl ×4 at 0.6472 0.4380 0.4055; neighbours 1 N at 1.69 Å, 1 Pd at 2.31 Å, 1 Rh at 3.00 Å
O ×4 at 0.5254 0.7448 0.2093; neighbours 2 N at 1.33 Å, 1 Rh at 2.40 Å
Volume 249.6 Å³ per formula unit, formation energy 269 kcal/mol

### PdRuN5Cl4O2
Space group P2_1 (No. 4), 26 atoms in the conventional cell
Cell: a = 7.827 Å, b = 7.167 Å, c = 9.436 Å, β = 91.96 °
Pd ×2 at 0.6707 0.9225 0.2658; neighbours 4 Cl at 2.24–2.34 Å
Ru ×2 at 0.9813 0.3942 0.4915; neighbours 3 N at 1.61–2.05 Å, 1 O at 1.85 Å, 1 Cl at 2.36 Å
N ×2 at 0.7676 0.8310 0.7566; neighbours 1 O at 1.11 Å
N ×2 at 0.1201 0.1578 0.5090; neighbours 1 Cl at 1.68 Å, 2 Ru at 2.02–2.05 Å
N ×2 at 0.8085 0.2955 0.4322; neighbours 1 Ru at 1.61 Å
N ×2 at 0.0687 0.9951 0.9302; neighbours 1 N at 1.10 Å
N ×2 at 0.1627 0.0994 0.9674; neighbours 1 N at 1.10 Å
Cl ×2 at 0.3848 0.8970 0.2700; neighbours 1 Pd at 2.25 Å
Cl ×2 at 0.9695 0.9354 0.2623; neighbours 1 Pd at 2.34 Å, 1 Ru at 2.36 Å
Cl ×2 at 0.6747 0.6880 0.4376; neighbours 1 N at 1.68 Å, 1 Pd at 2.33 Å
Cl ×2 at 0.6508 0.1426 0.0980; neighbours 1 Pd at 2.24 Å
O ×2 at 0.6660 0.9096 0.8098; neighbours 1 N at 1.11 Å
O ×2 at 0.1273 0.4875 0.3584; neighbours 1 Ru at 1.85 Å
Volume 264.5 Å³ per formula unit, formation energy 47 kcal/mol

---

Relaxed crystal structures (±0.03 eV per atom)

### PrNCl4O4
Space group P2_1 (No. 4), 20 atoms in the conventional cell
Cell: a = 7.066 Å, b = 6.386 Å, c = 9.885 Å, β = 92.15 °
Pr ×2; neighbours 3 O at 2.12–2.75 Å, 6 Cl at 2.74–3.72 Å
N ×2; neighbours 2 O at 1.19 Å
Cl ×2; neighbours 2 Pr at 2.77 Å
Cl ×2; neighbours 2 Pr at 2.74–2.82 Å
Cl ×2; neighbours 1 O at 1.65 Å, 1 Pr at 3.63 Å
Cl ×2; neighbours 1 O at 1.57 Å, 1 Pr at 3.72 Å
O ×2; neighbours 1 Cl at 1.57 Å, 1 Pr at 2.69 Å
O ×2; neighbours 1 Cl at 1.65 Å, 1 Pr at 2.12 Å
O ×2; neighbours 1 N at 1.19 Å
O ×2; neighbours 1 N at 1.20 Å, 1 Pr at 2.75 Å
Volume 222.9 Å³ per formula unit, formation energy −8.58 eV per formula unit

---

### Pr16Si16N27Cl3O14
Space group P1 (No. 1), 76 atoms in the conventional cell
Cell: a = 9.687 Å, b = 10.746 Å, c = 12.107 Å, α = 102.16 °, β = 101.42 °, γ = 101.91 °
Pr: neighbours 0 to 4 O at 2.25–3.18 Å, 2 to 6 N at 2.29–3.40 Å, 0 to 1 Si at 2.85–2.95 Å, 0 to 2 Cl at 2.79–3.65 Å
Si: neighbours 0 to 1 O at 1.58–1.73 Å, 1 to 4 N at 1.65–2.00 Å, 0 to 2 Si at 2.38–2.58 Å, 0 to 1 Pr at 2.85–2.95 Å
N: neighbours 0 to 2 N at 1.43–1.63 Å, 1 to 3 Si at 1.65–2.00 Å, 0 to 4 Pr at 2.29–3.40 Å, 0 to 1 O at 1.45–1.54 Å
Cl: neighbours 3 to 5 Pr at 2.79–3.65 Å
O: neighbours 0 to 2 Si at 1.58–1.73 Å, 1 to 4 Pr at 2.25–3.18 Å, 0 to 1 N at 1.45–1.54 Å
Volume 1166.4 Å³ per formula unit, formation energy −107.66 eV per formula unit

---

### PtN2Cl2O2
Space group P-1 (No. 2), 28 atoms in the conventional cell
Cell: a = 6.386 Å, b = 8.761 Å, c = 10.456 Å, α = 91.31 °, β = 91.54 °, γ = 107.17 °
Pt ×2; neighbours 3 Cl at 2.20–2.50 Å, 1 Pt at 2.53 Å
Pt ×2; neighbours 3 Cl at 2.20–2.50 Å, 1 Pt at 2.53 Å
N ×2; neighbours 2 O at 1.36 Å
N ×2; neighbours 2 O at 1.35 Å
N ×2; neighbours 2 O at 1.35 Å
N ×2; neighbours 2 O at 1.35 Å
Cl ×2; neighbours 1 Pt at 2.20 Å
Cl ×2; neighbours 2 Pt at 2.27–2.50 Å
Cl ×2; neighbours 1 Pt at 2.20 Å
Cl ×2; neighbours 2 Pt at 2.26–2.50 Å
O ×2; neighbours 2 N at 1.35 Å
O ×2; neighbours 2 N at 1.35 Å
O ×2; neighbours 2 N at 1.35 Å
O ×2; neighbours 2 N at 1.35 Å
Volume 139.6 Å³ per formula unit, formation energy 3.44 eV per formula unit

---

### PtN4Cl5O
Space group P2_1/c (No. 14), 44 atoms in the conventional cell
Cell: a = 12.202 Å, b = 6.829 Å, c = 12.194 Å, β = 101.85 °
Pt ×4; neighbours 2 N at 1.81–1.90 Å, 3 Cl at 2.31–2.34 Å
N ×4; neighbours 1 Cl at 1.68 Å, 1 Pt at 1.90 Å
N ×4; neighbours 1 Pt at 1.81 Å
N ×4; neighbours 1 O at 1.08 Å
N ×4; neighbours 1 Cl at 1.60 Å
Cl ×4; neighbours 1 Pt at 2.32 Å
Cl ×4; neighbours 1 Pt at 2.31 Å
Cl ×4; neighbours 1 Pt at 2.34 Å
Cl ×4; neighbours 1 N at 1.68 Å
Cl ×4; neighbours 1 N at 1.60 Å
O ×4; neighbours 1 N at 1.08 Å
Volume 248.6 Å³ per formula unit, formation energy 9.08 eV per formula unit

---

### PtN4Cl2O2
Space group C2 (No. 5), 18 atoms in the conventional cell
Cell: a = 12.932 Å, b = 6.916 Å, c = 3.812 Å, β = 102.19 °
Pt ×2; neighbours 4 N at 1.88–2.07 Å
N ×4; neighbours 1 O at 1.15 Å, 1 Pt at 2.07 Å
N ×4; neighbours 1 Cl at 1.68 Å, 1 Pt at 1.88 Å
Cl ×4; neighbours 1 N at 1.68 Å
O ×4; neighbours 1 N at 1.15 Å
Volume 166.6 Å³ per formula unit, formation energy 7.65 eV per formula unit

---

### PtN4Cl2O
Space group P1 (No. 1), 8 atoms in the conventional cell
Cell: a = 3.547 Å, b = 6.239 Å, c = 6.804 Å, α = 65.22 °, β = 74.94 °, γ = 87.43 °
Pt ×1; neighbours 4 N at 1.88–2.02 Å
N ×1; neighbours 1 O at 1.15 Å, 1 Pt at 1.91 Å
N ×1; neighbours 1 Cl at 1.69 Å, 1 Pt at 1.88 Å
N ×1; neighbours 1 Cl at 1.55 Å, 1 Pt at 2.00 Å
N ×1; neighbours 1 Cl at 1.53 Å, 1 Pt at 2.02 Å
Cl ×1; neighbours 1 N at 1.69 Å
Cl ×1; neighbours 2 N at 1.53–1.55 Å
O ×1; neighbours 1 N at 1.15 Å
Volume 131.7 Å³ per formula unit, formation energy 10.13 eV per formula unit

---

### PtN2Cl2O2
Space group P4_2/nmc (No. 137), 28 atoms in the conventional cell
Cell: a = 5.808 Å, c = 15.112 Å
Pt ×4; neighbours 2 O at 1.96 Å, 2 Cl at 2.26 Å
N ×8; neighbours 2 O at 1.53 Å
Cl ×8; neighbours 1 Pt at 2.26 Å
O ×8; neighbours 2 N at 1.53 Å, 1 Pt at 1.96 Å
Volume 127.4 Å³ per formula unit, formation energy 6.48 eV per formula unit

---

### PtN4Cl4O2
Space group P2_1/c (No. 14), 22 atoms in the conventional cell
Cell: a = 8.229 Å, b = 8.330 Å, c = 7.555 Å, β = 111.22 °
Pt ×2; neighbours 2 N at 1.94 Å, 2 Cl at 2.29 Å
N ×4; neighbours 1 N at 1.10 Å, 1 Pt at 1.94 Å
N ×4; neighbours 1 N at 1.10 Å
Cl ×4; neighbours 1 Pt at 2.29 Å
Cl ×4; neighbours 1 O at 1.56 Å
O ×4; neighbours 1 Cl at 1.56 Å
Volume 241.4 Å³ per formula unit, formation energy 0.89 eV per formula unit